Lowest-energy products of mixtures of solids, 0 K (calculated)

GeS2 + PbS2 → S + PbGeS3   -21 ± 20 kJ/mol
Gd2Se3 + 6 Li → 2 Gd + 3 Li2Se   -218 ± 40 kJ/mol
Ho2Te3 + U: no products of lower energy found

ThBr4 + KBr: no products of lower energy found
CdS + NiS: no products of lower energy found
2 Fe2O3 + 3 Ti → 4 Fe + 3 TiO2   -1186 ± 20 kJ/mol
Ho2Te3 + Ni: no products of lower energy found
2 In2O3 + 3 Pu → 4 In + 3 PuO2   -1275 ± 20 kJ/mol
Ce2O3 + 2 Tb → 2 Ce + Tb2O3   -50 ± 13 kJ/mol
NiS + Hg: no products of lower energy found
Re2O7 + Dy2O3: no products of lower energy found
EuBr3 + 3 K → Eu + 3 KBr   -427 ± 13 kJ/mol
3 AlN + 4 Pm → PmAl3 + 3 PmN   -205 ± 80 kJ/mol

BaTe + Sr: no products of lower energy found

CuF2 + VF5: no products of lower energy found

AcN + Nd = Ac + NdN
Formation energies (kJ/mol): AcN -225; Nd 0; Ac 0; NdN -305.
ΔE = 1×(0) + 1×(-305) − 1×(-225) − 1×(0) = -80 ± 20 kJ/mol

RbCl + Gd: no products of lower energy found

3 Ga2S3 + 6 Sm = 5 Ga + GaS + 2 Sm3S4
Formation energies (kJ/mol): Ga2S3 -418.4; Sm 0.0; Ga 0.0; GaS -156.1; Sm3S4 -1657.2.
ΔE = 5×(0.0) + 1×(-156.1) + 2×(-1657.2) − 3×(-418.4) − 6×(0.0) ≈ -2215 ± 70 kJ/mol

Ce2S3 + Al: no products of lower energy found

As2O3 + 2 Gd = 2 As + Gd2O3
Formation energies (kJ/mol): As2O3 -665; Gd 0; As 0; Gd2O3 -1839.
ΔE = 2×(0) + 1×(-1839) − 1×(-665) − 2×(0) = -1174 ± 13 kJ/mol

2 GaBr3 + 2 Eu = Ga + 2 EuBr2 + GaBr2
Formation energies (kJ/mol): GaBr3 -373; Eu 0; Ga 0; EuBr2 -699; GaBr2 -260.
ΔE = 1×(0) + 2×(-699) + 1×(-260) − 2×(-373) − 2×(0) = -912 ± 19 kJ/mol

Nd2O3 + Zn: no products of lower energy found
3 CuBr2 + 2 Dy → 3 Cu + 2 DyBr3   -287 ± 5 kcal/mol
NaBr + Be: no products of lower energy found
2 H2Se + Hf → 2 H2 + HfSe2   -107 ± 9 kcal/mol
RuS2 + ZnS: no products of lower energy found
PbS2 + Hg → HgS + PbS   -13 ± 3 kcal/mol
SnSe2 + CdSe: no products of lower energy found
Lu2S3 + H2S: no products of lower energy found